## Reactions of Sc2O3 with oxides of group 4 (computed, machine-learned potential, ±7 kcal/mol)

| element | reaction | reaction energy per formula unit formed (kcal/mol) |
| --- | --- | --- |
| Ti | 3 TiO2 + 2 Sc2O3 -> Sc4Ti3O12 | 3 |
| Zr | 3 ZrO2 + 2 Sc2O3 -> Sc4Zr3O12 | 7 |
| Hf | 3 HfO2 + 2 Sc2O3 -> Sc4Hf3O12 | 7 |


## Reactions of Ga2O3 with oxides of the pnictogens (±10 kJ/mol)

element  reaction                   reaction energy per formula unit formed (kJ/mol)  change in volume (%)
P        P2O5 + Ga2O3 -> 2 GaPO4    -124                                              15.1
As       As2O5 + Ga2O3 -> 2 GaAsO4  -48                                               19.6
Sb       Sb2O5 + Ga2O3 -> 2 GaSbO4  -62                                               -2.5


## Relaxed crystal structures (±0.03 eV per atom)

Fe5O8F2
Space group P1 (No. 1), 30 atoms in the conventional cell
Cell: a = 4.588 Å, b = 5.439 Å, c = 12.414 Å, α = 100.58 °, β = 90.45 °, γ = 91.36 °
Fe ×1 at 0.4927 0.4724 0.0005; neighbours 5 O at 1.89–2.11 Å, 1 F at 1.99 Å
Fe ×1 at 0.5142 0.8982 0.5967; neighbours 5 O at 1.83–1.91 Å, 1 F at 2.11 Å
Fe ×1 at 0.4811 0.6900 0.7938; neighbours 5 O at 1.91–2.04 Å, 1 F at 2.05 Å
Fe ×1 at 0.5197 0.0907 0.3960; neighbours 5 O at 1.85–1.98 Å, 1 F at 2.13 Å
Fe ×1 at 0.5251 0.2856 0.2004; neighbours 5 O at 1.83–1.98 Å, 1 F at 2.12 Å
Fe ×1 at 0.9713 0.4282 0.6064; neighbours 4 O at 1.87–2.01 Å, 2 F at 2.01–2.08 Å
Fe ×1 at 0.9928 0.8025 0.1942; neighbours 5 O at 1.81–2.05 Å, 1 F at 1.99 Å
Fe ×1 at 0.9820 0.2099 0.8070; neighbours 5 O at 1.92–2.03 Å, 1 F at 2.06 Å
Fe ×1 at 0.9873 0.6222 0.4029; neighbours 4 O at 1.85–2.01 Å, 2 F at 2.00 Å
Fe ×1 at 0.0207 0.0016 0.0012; neighbours 5 O at 1.80–1.91 Å, 1 F at 2.05 Å
O ×1 at 0.7972 0.4645 0.7436; neighbours 3 Fe at 1.87–1.95 Å
O ×1 at 0.8143 0.0398 0.1351; neighbours 3 Fe at 1.81–1.98 Å
O ×1 at 0.8204 0.8599 0.3281; neighbours 3 Fe at 1.82–1.98 Å
O ×1 at 0.8054 0.2369 0.9479; neighbours 3 Fe at 1.85–1.98 Å
O ×1 at 0.7962 0.6624 0.5351; neighbours 3 Fe at 1.85–1.91 Å
O ×1 at 0.6929 0.1550 0.5346; neighbours 3 Fe at 1.86–2.01 Å
O ×1 at 0.6979 0.3510 0.3372; neighbours 3 Fe at 1.84–2.01 Å
O ×1 at 0.7007 0.5383 0.1437; neighbours 3 Fe at 1.83–1.98 Å
O ×1 at 0.6856 0.9629 0.7326; neighbours 3 Fe at 1.83–2.00 Å
O ×1 at 0.2967 0.6619 0.6532; neighbours 3 Fe at 1.85–1.95 Å
O ×1 at 0.3193 0.0475 0.2623; neighbours 3 Fe at 1.86–2.05 Å
O ×1 at 0.3014 0.4366 0.8628; neighbours 3 Fe at 1.89–1.93 Å
O ×1 at 0.3081 0.2368 0.0730; neighbours 3 Fe at 1.84–1.91 Å
O ×1 at 0.3169 0.8556 0.4590; neighbours 3 Fe at 1.85–1.99 Å
O ×1 at 0.1889 0.9405 0.8691; neighbours 3 Fe at 1.80–2.04 Å
O ×1 at 0.1857 0.7440 0.0633; neighbours 3 Fe at 1.84–2.11 Å
F ×1 at 0.6937 0.7487 0.9427; neighbours 3 Fe at 1.99–2.05 Å
F ×1 at 0.1950 0.3501 0.4590; neighbours 3 Fe at 2.00–2.13 Å
F ×1 at 0.1926 0.1563 0.6585; neighbours 3 Fe at 2.01–2.11 Å
F ×1 at 0.2044 0.5500 0.2602; neighbours 3 Fe at 1.99–2.12 Å
Volume 152.2 Å³ per formula unit, formation energy -23.51 eV per formula unit

---

LiMnCPO7
Space group P2_1 (No. 4), 22 atoms in the conventional cell
Cell: a = 4.996 Å, b = 6.118 Å, c = 8.330 Å, β = 93.44 °
Li ×2 at 0.2830 0.9873 0.2157; neighbours 5 O at 1.89–2.19 Å
Mn ×2 at 0.7112 0.7505 0.3350; neighbours 6 O at 1.84–1.91 Å, 1 C at 2.34 Å
P ×2 at 0.7766 0.2553 0.4265; neighbours 4 O at 1.52–1.54 Å
C ×2 at 0.7880 0.7486 0.0602; neighbours 3 O at 1.21–1.33 Å, 1 Mn at 2.34 Å
O ×2 at 0.7056 0.4504 0.3185; neighbours 1 P at 1.52 Å, 1 Mn at 1.84 Å
O ×2 at 0.5504 0.7565 0.1212; neighbours 1 C at 1.32 Å, 1 Mn at 1.91 Å, 1 Li at 2.13 Å
O ×2 at 0.0261 0.2661 0.8201; neighbours 1 C at 1.33 Å, 1 Mn at 1.90 Å, 1 Li at 2.06 Å
O ×2 at 0.3167 0.5589 0.6756; neighbours 1 P at 1.53 Å, 1 Mn at 1.89 Å, 1 Li at 2.19 Å
O ×2 at 0.3631 0.7657 0.4155; neighbours 1 P at 1.53 Å, 1 Mn at 1.90 Å, 1 Li at 2.17 Å
O ×2 at 0.0807 0.2429 0.4684; neighbours 1 P at 1.54 Å, 1 Mn at 1.89 Å
O ×2 at 0.8317 0.7210 0.9202; neighbours 1 C at 1.21 Å, 1 Li at 1.89 Å
Volume 127.1 Å³ per formula unit, formation energy -22.20 eV per formula unit


## Reactions of SiO2 with oxides of the alkali metals (±0.15 eV)

{"element": "Li", "reaction": "Li2O + 2 SiO2 = Li2Si2O5", "reaction energy per formula unit formed (eV)": "-1.46"}
{"element": "Na", "reaction": "Na2O + 2 SiO2 = Na2Si2O5", "reaction energy per formula unit formed (eV)": "-2.42"}
{"element": "K", "reaction": "K2O + 2 SiO2 = K2Si2O5", "reaction energy per formula unit formed (eV)": "-3.05"}
{"element": "Rb", "reaction": "Rb2O + 2 SiO2 = Rb2Si2O5", "reaction energy per formula unit formed (eV)": "-3.28"}
{"element": "Cs", "reaction": "Cs2O + 2 SiO2 = Cs2Si2O5", "reaction energy per formula unit formed (eV)": "-3.23"}